# Relaxed crystal structures (calculated, ±0.05 eV/atom)

### MgV3OF11
Space group P1 (No. 1), 16 atoms in the conventional cell
Cell: a = 5.067 Å, b = 5.560 Å, c = 7.265 Å, α = 95.16 °, β = 100.07 °, γ = 97.69 °
Mg ×1 at 0.1832 0.5748 0.1771; neighbours 5 F at 1.91–2.05 Å
V ×1 at 0.9500 0.0167 0.9808; neighbours 1 O at 1.62 Å, 5 F at 1.87–2.31 Å
V ×1 at 0.3785 0.8179 0.6394; neighbours 5 F at 1.69–1.92 Å, 1 O at 2.01 Å
V ×1 at 0.6126 0.1544 0.3778; neighbours 6 F at 1.76–2.07 Å
O ×1 at 0.6585 0.0159 0.8465; neighbours 2 V at 1.62–2.01 Å
F ×1 at 0.1455 0.3212 0.9653; neighbours 1 V at 1.87 Å, 1 Mg at 1.96 Å
F ×1 at 0.4758 0.5649 0.7256; neighbours 1 V at 1.69 Å
F ×1 at 0.1153 0.8568 0.7879; neighbours 2 V at 1.88–1.96 Å
F ×1 at 0.3350 0.1134 0.5458; neighbours 2 V at 1.86–2.02 Å
F ×1 at 0.8548 0.3058 0.5716; neighbours 1 V at 1.76 Å
F ×1 at 0.1310 0.6664 0.4333; neighbours 1 V at 1.83 Å, 1 Mg at 1.96 Å
F ×1 at 0.6410 0.8391 0.4788; neighbours 2 V at 1.92–1.97 Å
F ×1 at 0.8973 0.1780 0.2139; neighbours 2 V at 1.92–2.02 Å
F ×1 at 0.4838 0.4199 0.2748; neighbours 1 V at 1.86 Å, 1 Mg at 1.91 Å
F ×1 at 0.3396 0.9318 0.1642; neighbours 1 Mg at 2.05 Å, 2 V at 2.07–2.31 Å
F ×1 at 0.8693 0.7075 0.0655; neighbours 1 V at 1.90 Å, 1 Mg at 1.92 Å
Volume 198.4 Å³ per formula unit, formation energy -3.048 eV/atom

---

### Ba4Ga22Sn
Space group I-43m (No. 217), 54 atoms in the conventional cell
Cell: a = 10.897 Å
Ba ×8 at 0.1891 0.1891 0.1891; neighbours 19 Ga at 3.23–4.02 Å, 1 Sn at 3.57 Å
Ga ×8 at 0.3602 0.3602 0.3602; neighbours 3 Ga at 2.55 Å, 1 Sn at 2.64 Å, 4 Ba at 3.23–3.66 Å
Ga ×12 at 0.5000 0.0000 0.2500; neighbours 4 Ga at 2.55 Å, 4 Ba at 4.02 Å
Ga ×24 at 0.1411 0.4178 0.4178; neighbours 4 Ga at 2.53–2.55 Å, 3 Ba at 3.56–3.68 Å
Sn ×2 at 0.5000 0.5000 0.5000; neighbours 4 Ga at 2.64 Å, 4 Ba at 3.57 Å
Volume 647.1 Å³ per formula unit, formation energy -0.248 eV/atom

---

### HoPdBi
Space group F-43m (No. 216), 12 atoms in the conventional cell
Cell: a = 6.588 Å
Ho ×4 at 0.5000 0.0000 0.0000; neighbours 4 Pd at 2.85 Å, 6 Bi at 3.29 Å, 12 Ho at 4.66 Å
Bi ×4 at 0.5000 0.5000 0.0000; neighbours 4 Pd at 2.85 Å, 6 Ho at 3.29 Å
Pd ×4 at 0.7500 0.7500 0.7500; neighbours 4 Ho at 2.85 Å, 4 Bi at 2.85 Å
Volume 71.5 Å³ per formula unit, formation energy -1.070 eV/atom
Same arrangement of atoms: GdPtSb, ErNiSb, TmAuSn, LuNiSb

---

### NaMg6BiO8
Space group P4mm (No. 99), 16 atoms in the conventional cell
Cell: a = 4.229 Å, c = 10.013 Å
Na ×1 at 0.0000 0.0000 0.0591; neighbours 5 O at 2.12–2.26 Å
Mg ×1 at 0.0000 0.0000 0.4829; neighbours 6 O at 1.98–2.19 Å
Mg ×1 at 0.5000 0.5000 0.4803; neighbours 6 O at 2.12–2.17 Å
Mg ×2 at 0.0000 0.5000 0.2716; neighbours 6 O at 2.07–2.15 Å
Mg ×2 at 0.0000 0.5000 0.6882; neighbours 5 O at 2.02–2.12 Å
Bi ×1 at 0.5000 0.5000 0.0029; neighbours 5 O at 2.20–2.66 Å
O ×1 at 0.0000 0.0000 0.2850; neighbours 5 Mg at 1.98–2.12 Å, 1 Na at 2.26 Å
O ×1 at 0.0000 0.0000 0.7019; neighbours 5 Mg at 2.12–2.19 Å
O ×1 at 0.5000 0.5000 0.2687; neighbours 5 Mg at 2.11 Å, 1 Bi at 2.66 Å
O ×1 at 0.5000 0.5000 0.6974; neighbours 5 Mg at 2.12–2.17 Å
O ×2 at 0.0000 0.5000 0.0645; neighbours 1 Mg at 2.07 Å, 2 Na at 2.12 Å, 2 Bi at 2.20 Å
O ×2 at 0.0000 0.5000 0.4866; neighbours 6 Mg at 2.02–2.15 Å
Volume 179.1 Å³ per formula unit, formation energy -2.550 eV/atom

---

### Gd2OsB6
Space group Pbam (No. 55), 36 atoms in the conventional cell
Cell: a = 9.211 Å, b = 11.556 Å, c = 3.673 Å
Gd ×4 at 0.3231 0.4133 0.0000; neighbours 14 B at 2.74–2.82 Å, 3 Os at 3.08–3.21 Å, 6 Gd at 3.48–3.83 Å
Gd ×4 at 0.9440 0.3735 0.0000; neighbours 12 B at 2.62–2.64 Å, 2 Os at 2.88 Å, 8 Gd at 3.10–4.81 Å
B ×4 at 0.5538 0.4324 0.5000; neighbours 3 B at 1.78–1.85 Å, 2 Os at 2.37 Å, 4 Gd at 2.80–2.82 Å
B ×4 at 0.7464 0.4197 0.5000; neighbours 3 B at 1.78–1.84 Å, 2 Os at 2.38 Å, 4 Gd at 2.64–2.74 Å
B ×4 at 0.7901 0.2676 0.5000; neighbours 3 B at 1.73–1.90 Å, 2 Os at 2.39 Å, 4 Gd at 2.62–2.80 Å
B ×4 at 0.6326 0.1867 0.5000; neighbours 3 B at 1.73–1.81 Å, 2 Os at 2.41 Å, 4 Gd at 2.62–2.79 Å
B ×4 at 0.9847 0.2128 0.5000; neighbours 3 B at 1.79–1.90 Å, 2 Os at 2.35 Å, 4 Gd at 2.64–2.78 Å
B ×4 at 0.6115 0.0311 0.5000; neighbours 2 B at 1.81–1.84 Å, 6 Gd at 2.64–2.75 Å
Os ×4 at 0.6377 0.3216 0.0000; neighbours 10 B at 2.35–2.41 Å, 5 Gd at 2.88–3.21 Å
Volume 97.7 Å³ per formula unit, formation energy -0.635 eV/atom

---

### LaNi3Zn2
Space group P6/mmm (No. 191), 6 atoms in the conventional cell
Cell: a = 5.265 Å, c = 3.887 Å
La ×1 at 0.0000 0.0000 0.0000; neighbours 6 Zn at 3.04 Å, 12 Ni at 3.27 Å, 2 La at 3.89 Å
Zn ×2 at 0.6667 0.3333 0.0000; neighbours 6 Ni at 2.47 Å, 3 Zn at 3.04 Å, 3 La at 3.04 Å
Ni ×3 at 0.5000 0.5000 0.5000; neighbours 4 Zn at 2.47 Å, 4 Ni at 2.63 Å, 4 La at 3.27 Å
Volume 93.3 Å³ per formula unit, formation energy -0.350 eV/atom
Same arrangement of atoms: EuAg2Al3, LaPd2Ga3, NpPd2Al3, YbCu3Ga2

---

### SmNi2Sn2
Space group P4/nmm (No. 129), 10 atoms in the conventional cell, origin choice 2
Cell: a = 4.348 Å, c = 10.123 Å
Sm ×2 at 0.7500 0.7500 0.2418; neighbours 9 Ni at 3.27–3.93 Å, 9 Sn at 3.29–3.73 Å, 4 Sm at 4.35 Å
Ni ×2 at 0.7500 0.2500 0.0000; neighbours 4 Sn at 2.52 Å, 4 Ni at 3.07 Å, 4 Sm at 3.27 Å
Ni ×2 at 0.7500 0.7500 0.6298; neighbours 5 Sn at 2.47–2.54 Å, 5 Sm at 3.34–3.93 Å
Sn ×2 at 0.7500 0.2500 0.5000; neighbours 4 Ni at 2.54 Å, 4 Sn at 3.07 Å, 4 Sm at 3.40 Å
Sn ×2 at 0.7500 0.7500 0.8735; neighbours 5 Ni at 2.47–2.52 Å, 5 Sm at 3.29–3.73 Å
Volume 95.7 Å³ per formula unit, formation energy -0.631 eV/atom
Same arrangement of atoms: EuPd2Sb2, LaCu2Sn2, BaCu2Sb2

---

### Co6O5F7
Space group P1 (No. 1), 18 atoms in the conventional cell
Cell: a = 5.445 Å, b = 5.453 Å, c = 7.091 Å, α = 73.56 °, β = 73.50 °, γ = 73.17 °
Co ×1 at 0.6764 0.6956 0.8428; neighbours 2 O at 1.78–1.93 Å, 4 F at 2.01–2.05 Å
Co ×1 at 0.6733 0.6297 0.3145; neighbours 3 O at 1.83–1.94 Å, 3 F at 2.06–2.14 Å
Co ×1 at 0.3604 0.3151 0.6654; neighbours 3 O at 1.80–2.06 Å, 3 F at 2.01–2.06 Å
Co ×1 at 0.3143 0.3344 0.1768; neighbours 3 O at 1.85–1.93 Å, 3 F at 2.04–2.06 Å
Co ×1 at 0.9776 0.0191 0.4977; neighbours 2 O at 1.86–1.88 Å, 4 F at 1.93–2.08 Å
Co ×1 at 0.0045 0.0179 0.0038; neighbours 2 O at 1.82–1.98 Å, 4 F at 2.00 Å
O ×1 at 0.2234 0.2293 0.9727; neighbours 3 Co at 1.82–2.06 Å
O ×1 at 0.4258 0.4268 0.3645; neighbours 3 Co at 1.85–2.00 Å
O ×1 at 0.7774 0.7794 0.0296; neighbours 3 Co at 1.78–1.98 Å
O ×1 at 0.9604 0.3555 0.3368; neighbours 3 Co at 1.83–1.93 Å
O ×1 at 0.6380 0.0389 0.6639; neighbours 3 Co at 1.80–1.93 Å
F ×1 at 0.3648 0.9513 0.3401; neighbours 3 Co at 2.06 Å
F ×1 at 0.0427 0.6320 0.6618; neighbours 3 Co at 2.04–2.08 Å
F ×1 at 0.5715 0.5761 0.6362; neighbours 3 Co at 2.01–2.14 Å
F ×1 at 0.8974 0.8881 0.3016; neighbours 3 Co at 1.93–2.08 Å
F ×1 at 0.1023 0.0961 0.7008; neighbours 3 Co at 1.94–2.02 Å
F ×1 at 0.3028 0.7007 0.9956; neighbours 3 Co at 2.00–2.04 Å
F ×1 at 0.6869 0.3140 0.9954; neighbours 3 Co at 2.00–2.06 Å
Volume 188.5 Å³ per formula unit, formation energy -1.655 eV/atom

# Relaxed crystal structures (±0.05 eV per atom)

Li9Co5Mn2O16
Space group P-1 (No. 2), 32 atoms in the conventional cell
Cell: a = 5.608 Å, b = 5.608 Å, c = 9.459 Å, α = 90.20 °, β = 98.35 °, γ = 119.89 °
Li ×2 at 0.2512 0.1246 0.7509
Li ×2 at 0.2496 0.8617 0.2498
Li ×2 at 0.2371 0.6246 0.7499
Li ×2 at 0.7555 0.6185 0.7489
Li ×1 at 0.0000 0.5000 0.0000
Mn ×1 at 0.0000 0.0000 0.0000
Mn ×1 at 0.5000 0.5000 0.0000
Co ×2 at 0.9999 0.7504 0.4999
Co ×1 at 0.5000 0.0000 0.0000
Co ×2 at 0.5003 0.7500 0.5000
O ×2 at 0.1366 0.3069 0.8869
O ×2 at 0.1317 0.0651 0.3914
O ×2 at 0.1328 0.8303 0.8863
O ×2 at 0.6129 0.3103 0.8863
O ×2 at 0.6305 0.0654 0.3910
O ×2 at 0.6305 0.8139 0.8888
O ×2 at 0.1302 0.5645 0.3903
O ×2 at 0.6307 0.5637 0.3911
Volume 254.2 Å³ per formula unit, formation energy -61.21 eV per formula unit

CeCu2Sb2
Space group P4/nmm (No. 129), 10 atoms in the conventional cell, origin choice 2
Cell: a = 4.543 Å, c = 10.283 Å
Ce ×2 at 0.7500 0.7500 0.7554
Cu ×2 at 0.2500 0.7500 0.0000
Cu ×2 at 0.7500 0.7500 0.3718
Sb ×2 at 0.7500 0.7500 0.1305
Sb ×2 at 0.2500 0.7500 0.5000
Volume 106.1 Å³ per formula unit, formation energy -2.96 eV per formula unit
Same arrangement of atoms: ThCo2Sn2, BaPd2Sb2, TbNi2Sb2, CePd2Sn2

SmAuAs2
Space group Pnma (No. 62), 16 atoms in the conventional cell
Cell: a = 20.168 Å, b = 4.007 Å, c = 4.045 Å
Sm ×4 at 0.6177 0.2500 0.2257
As ×4 at 0.5016 0.2500 0.7058
As ×4 at 0.6568 0.7500 0.7267
Au ×4 at 0.7497 0.2500 0.7218
Volume 81.7 Å³ per formula unit, formation energy -3.47 eV per formula unit

Zr3Al4C6
Space group R-3m (No. 166), 39 atoms in the conventional cell
Cell: a = 3.330 Å, c = 49.014 Å
Zr ×3 at 0.6667 0.3333 0.8333
Zr ×6 at 0.0000 0.0000 0.8884
Al ×6 at 0.6667 0.3333 0.6854
Al ×6 at 0.3333 0.6667 0.9352
C ×6 at 0.3333 0.6667 0.9746
C ×6 at 0.6667 0.3333 0.7501
C ×6 at 0.0000 0.0000 0.8056
Volume 156.9 Å³ per formula unit, formation energy -8.03 eV per formula unit

ZrCuGeAs
Space group P4/nmm (No. 129), 8 atoms in the conventional cell, origin choice 2
Cell: a = 3.697 Å, c = 9.590 Å
Zr ×2 at 0.2500 0.2500 0.7730
Cu ×2 at 0.2500 0.7500 0.5000
Ge ×2 at 0.2500 0.7500 0.0000
As ×2 at 0.2500 0.2500 0.3229
Volume 65.5 Å³ per formula unit, formation energy -2.85 eV per formula unit

Ce2IrIn8
Space group P4/mmm (No. 123), 11 atoms in the conventional cell
Cell: a = 4.637 Å, c = 12.071 Å
Ce ×2 at 0.0000 0.0000 0.3066
In ×4 at 0.0000 0.5000 0.1209
In ×2 at 0.5000 0.5000 0.3069
In ×2 at 0.0000 0.5000 0.5000
Ir ×1 at 0.0000 0.0000 0.0000
Volume 259.5 Å³ per formula unit, formation energy -6.08 eV per formula unit
Same arrangement of atoms: Sm2CoIn8, Ho2CoIn8, Ho2FeGa8, Tb2FeGa8

Tb2FeGa8
Space group P4/mmm (No. 123), 11 atoms in the conventional cell
Cell: a = 4.204 Å, c = 11.016 Å
Tb ×2 at 0.0000 0.0000 0.6935
Ga ×4 at 0.5000 0.0000 0.8837
Ga ×2 at 0.5000 0.0000 0.5000
Ga ×2 at 0.5000 0.5000 0.6936
Fe ×1 at 0.0000 0.0000 0.0000
Volume 194.7 Å³ per formula unit, formation energy -5.68 eV per formula unit
Same arrangement of atoms: Ho2FeGa8, Sc2CoGa8, Sm2CoIn8, Ho2CoIn8

PrNiIn4
Space group Cmcm (No. 63), 24 atoms in the conventional cell
Cell: a = 4.406 Å, b = 16.657 Å, c = 7.099 Å
Pr ×4 at 0.0000 0.6175 0.2500
In ×4 at 0.0000 0.0000 0.5000
In ×4 at 0.5000 0.9255 0.2500
In ×8 at 0.0000 0.8121 0.4525
Ni ×4 at 0.5000 0.7743 0.2500
Volume 130.3 Å³ per formula unit, formation energy -3.05 eV per formula unit